Relaxed crystal structure (calculated, ±0.05 eV/atom)

### EuNi2Si2
Space group I4/mmm (No. 139), 10 atoms in the conventional cell
Cell: a = 3.992 Å, c = 9.616 Å
Eu ×2 at 0.5000 0.5000 0.5000; neighbours 10 Si at 3.08–3.57 Å, 8 Ni at 3.12 Å, 4 Eu at 3.99 Å
Si ×4 at 0.5000 0.5000 0.1283; neighbours 4 Ni at 2.31 Å, 1 Si at 2.47 Å, 5 Eu at 3.08–3.57 Å
Ni ×4 at 0.5000 0.0000 0.2500; neighbours 4 Si at 2.31 Å, 4 Ni at 2.82 Å, 4 Eu at 3.12 Å
Volume 76.6 Å³ per formula unit, formation energy -0.639 eV/atom

Relaxed crystal structures

EuNi9Si2
Space group I4_1/amd (No. 141), 48 atoms in the conventional cell, origin choice 2
Cell: a = 9.747 Å, c = 6.170 Å
Eu ×4 at 0.5000 0.2500 0.1250
Si ×8 at 0.0000 0.5000 0.0000
Ni ×4 at 0.0000 0.2500 0.8750
Ni ×32 at 0.7031 0.1258 0.4367
Volume 146.5 Å³ per formula unit, formation energy -0.379 eV/atom
Same arrangement of atoms: NdNi9Si2, NdCu9Al2, EuCo9Si2, PrNi9Si2

EuNiSi3
Space group I4mm (No. 107), 10 atoms in the conventional cell
Cell: a = 4.116 Å, c = 9.649 Å
Eu ×2 at 0.5000 0.5000 0.4865
Si ×4 at 0.0000 0.5000 0.2411
Si ×2 at 0.0000 0.0000 0.3968
Ni ×2 at 0.5000 0.5000 0.1350
Volume 81.7 Å³ per formula unit, formation energy -0.529 eV/atom
Same arrangement of atoms: LaFeGe3, NdRhSi3, EuPtGe3, CeRhGe3

Eu2Ni8Si3
Space group P1 (No. 1), 52 atoms in the conventional cell
Cell: a = 7.460 Å, b = 9.845 Å, c = 10.080 Å, α = 89.67 °, β = 88.82 °, γ = 89.49 °
Eu ×1 at 0.8788 0.7392 0.9794
Eu ×1 at 0.6116 0.5194 0.7524
Eu ×1 at 0.1200 0.2530 0.9948
Eu ×1 at 0.3719 0.4771 0.2439
Eu ×1 at 0.6144 0.9663 0.7561
Eu ×1 at 0.8783 0.7375 0.5285
Eu ×1 at 0.3886 0.9949 0.2474
Eu ×1 at 0.1248 0.2494 0.5008
Si ×1 at 0.7480 0.4532 0.4534
Si ×1 at 0.7421 0.0239 0.4713
Si ×1 at 0.7330 0.0375 0.0435
Si ×1 at 0.3765 0.7410 0.6326
Si ×1 at 0.2394 0.5345 0.5387
Si ×1 at 0.0569 0.1586 0.2491
Si ×1 at 0.7407 0.4448 0.0535
Si ×1 at 0.2408 0.9520 0.9641
Si ×1 at 0.2399 0.9570 0.5340
Si ×1 at 0.1022 0.8630 0.7528
Si ×1 at 0.2402 0.5482 0.9467
Si ×1 at 0.5961 0.2434 0.3652
Ni ×1 at 0.4558 0.3751 0.9583
Ni ×1 at 0.7316 0.2440 0.9056
Ni ×1 at 0.5232 0.8660 0.4760
Ni ×1 at 0.0179 0.7405 0.2519
Ni ×1 at 0.6042 0.2457 0.1312
Ni ×1 at 0.7326 0.8527 0.2577
Ni ×1 at 0.9541 0.4583 0.6235
Ni ×1 at 0.4820 0.2431 0.7488
Ni ×1 at 0.7794 0.0936 0.2599
Ni ×1 at 0.9569 0.0273 0.8805
Ni ×1 at 0.5275 0.6197 0.0290
Ni ×1 at 0.0267 0.5284 0.3744
Ni ×1 at 0.9535 0.4622 0.8755
Ni ×1 at 0.9662 0.2435 0.7490
Ni ×1 at 0.5277 0.8654 0.0290
Ni ×1 at 0.0210 0.9619 0.3749
Ni ×1 at 0.2408 0.7448 0.4157
Ni ×1 at 0.2391 0.0847 0.7511
Ni ×1 at 0.8589 0.3462 0.2575
Ni ×1 at 0.2344 0.3946 0.7466
Ni ×1 at 0.9618 0.0253 0.6267
Ni ×1 at 0.0169 0.9633 0.1274
Ni ×1 at 0.4644 0.3715 0.5323
Ni ×1 at 0.5278 0.6186 0.4656
Ni ×1 at 0.7391 0.2427 0.5856
Ni ×1 at 0.0241 0.5276 0.1215
Ni ×1 at 0.4626 0.1163 0.5371
Ni ×1 at 0.1288 0.6298 0.7387
Ni ×1 at 0.7475 0.5962 0.2512
Ni ×1 at 0.4547 0.1176 0.9603
Ni ×1 at 0.3516 0.7555 0.8597
Ni ×1 at 0.2432 0.7442 0.0897
Volume 185.0 Å³ per formula unit, formation energy -0.336 eV/atom